# Crystal structure (calculated, ±0.03 eV/atom)

### MgSm2Mo2I8O30
Space group P1 (No. 1), 43 atoms in the conventional cell
Cell: a = 6.747 Å, b = 7.087 Å, c = 14.213 Å, α = 91.37 °, β = 91.00 °, γ = 114.24 °
Sm ×1 at 0.1067 0.4397 0.4267
Sm ×1 at 0.8992 0.5659 0.9510
Mg ×1 at 0.9327 0.3239 0.6530
Mo ×1 at 0.6094 0.7962 0.2737
Mo ×1 at 0.3863 0.2046 0.7710
I ×1 at 0.5080 0.7590 0.0366
I ×1 at 0.4860 0.2394 0.5272
I ×1 at 0.7522 0.2996 0.1874
I ×1 at 0.2759 0.7154 0.6857
I ×1 at 0.1641 0.9506 0.3144
I ×1 at 0.8254 0.0375 0.8230
I ×1 at 0.7747 0.8623 0.5417
I ×1 at 0.2168 0.1424 0.0556
O ×1 at 0.3867 0.7083 0.1514
O ×1 at 0.6192 0.2785 0.6485
O ×1 at 0.2671 0.6509 0.9617
O ×1 at 0.7325 0.3478 0.4652
O ×1 at 0.5774 0.5361 0.0277
O ×1 at 0.4281 0.4665 0.5302
O ×1 at 0.7639 0.0464 0.1767
O ×1 at 0.2328 0.9504 0.6720
O ×1 at 0.9253 0.4121 0.0912
O ×1 at 0.0978 0.5780 0.5851
O ×1 at 0.9496 0.4028 0.2822
O ×1 at 0.0569 0.5774 0.7648
O ×1 at 0.4477 0.9981 0.2963
O ×1 at 0.5382 0.9945 0.7957
O ×1 at 0.2461 0.1909 0.3834
O ×1 at 0.7516 0.7934 0.8748
O ×1 at 0.1164 0.7789 0.4121
O ×1 at 0.8724 0.2131 0.9219
O ×1 at 0.5217 0.8910 0.5314
O ×1 at 0.4612 0.0998 0.0399
O ×1 at 0.7627 0.8162 0.6655
O ×1 at 0.2415 0.1915 0.1804
O ×1 at 0.9617 0.1386 0.5502
O ×1 at 0.0144 0.8774 0.0439
O ×1 at 0.8078 0.9498 0.3615
O ×1 at 0.1949 0.0763 0.8560
O ×1 at 0.4142 0.6098 0.3392
O ×1 at 0.6010 0.3933 0.8328
O ×1 at 0.7525 0.6708 0.2205
O ×1 at 0.2359 0.3213 0.7105
Volume 619.2 Å³ per formula unit, formation energy −1.194 eV/atom


# Polymorphs of Sm3I (±3 kJ/mol)

A) Immm, 160.5 Å³ per formula unit, energy above the lowest 0.0 kJ/mol; a = 3.957 Å, b = 6.281 Å, c = 12.913 Å
   Sm (0.500, 0.500, 0.212): 2 I at 3.38 Å
   Sm (0.500, 0.000, 0.000): 4 I at 3.71 Å
   I (0.500, 0.000, 0.500): 8 Sm at 3.38–3.71 Å

B) P6_3/mmc, 119.5 Å³ per formula unit, energy above the lowest 80.8 kJ/mol; a = 6.907 Å, c = 5.783 Å
   Sm (0.167, 0.335, 0.250): 4 I at 3.45–3.51 Å
   I (0.333, 0.667, 0.750): 12 Sm at 3.45–3.51 Å


# Lowest-energy products of mixtures of solids, 0 K

2 SmI3 + Cd ⟶ CdI2 + 2 SmI2
Formation energies (kJ/mol): SmI3 -587; Cd 0; CdI2 -206; SmI2 -534.
ΔE = 1×(-206) + 2×(-534) − 2×(-587) − 1×(0) = -100 ± 17 kJ/mol

NaCl + V: no products of lower energy found

NbI5 + NdI3: no products of lower energy found

2 PdO + Ir ⟶ 2 Pd + IrO2
Formation energies (kJ/mol): PdO -113; Ir 0; Pd 0; IrO2 -250.
ΔE = 2×(0) + 1×(-250) − 2×(-113) − 1×(0) = -24 ± 10 kJ/mol

ZnCl2 + Tc: no products of lower energy found

3 Er2S3 + Sm2S3 ⟶ 2 SmEr3S6
Formation energies (kJ/mol): Er2S3 -1155.7; Sm2S3 -1152.1; SmEr3S6 -2324.2.
ΔE = 2×(-2324.2) − 3×(-1155.7) − 1×(-1152.1) ≈ -29 ± 40 kJ/mol

Li2Se + Mg: no products of lower energy found

WSe2 + In2Se3: no products of lower energy found